## Crystal structure (calculated, machine-learned potential, ±0.03 eV per atom)

### Rb2MgNd2W4O16
Space group C2 (No. 5), 50 atoms in the conventional cell
Cell: a = 10.858 Å, b = 10.891 Å, c = 7.462 Å, β = 129.52 °
Rb ×2 at 0.5000 0.3667 0.5000; neighbours 10 O at 2.64–3.45 Å
Rb ×2 at 0.5000 0.6974 0.0000; neighbours 12 O at 2.89–3.68 Å
Nd ×2 at 0.5000 0.7224 0.5000; neighbours 8 O at 2.33–2.80 Å
Nd ×2 at 0.5000 0.2544 0.0000; neighbours 8 O at 2.37–2.79 Å
Mg ×2 at 0.5000 0.1153 0.5000; neighbours 4 O at 1.89–1.99 Å
W ×4 at 0.2976 0.9773 0.5427; neighbours 6 O at 1.81–2.14 Å
W ×4 at 0.2998 0.9961 0.0380; neighbours 6 O at 1.80–2.24 Å
O ×4 at 0.5237 0.1084 0.2565; neighbours 1 Mg at 1.99 Å, 2 W at 2.08–2.24 Å, 1 Nd at 2.37 Å, 1 Rb at 3.45 Å
O ×4 at 0.8717 0.0751 0.5564; neighbours 1 W at 1.83 Å, 1 Nd at 2.33 Å, 2 Rb at 2.83–2.97 Å
O ×4 at 0.7730 0.8313 0.6072; neighbours 1 W at 1.81 Å, 2 Nd at 2.48–2.80 Å, 1 Rb at 3.06 Å
O ×4 at 0.7722 0.1444 0.1098; neighbours 1 W at 1.83 Å, 2 Nd at 2.48–2.79 Å, 1 Rb at 3.11 Å
O ×4 at 0.2901 0.0536 0.2880; neighbours 1 Mg at 1.89 Å, 2 W at 2.03 Å, 1 Rb at 2.89 Å
O ×4 at 0.4746 0.8904 0.2770; neighbours 2 W at 1.95–2.14 Å, 1 Nd at 2.37 Å, 1 Rb at 3.08 Å
O ×4 at 0.8674 0.9004 0.0601; neighbours 1 W at 1.80 Å, 1 Nd at 2.37 Å, 2 Rb at 2.64–3.68 Å
O ×4 at 0.6821 0.9364 0.1832; neighbours 2 W at 1.90–1.96 Å, 2 Rb at 2.77–3.02 Å
Volume 340.3 Å³ per formula unit, formation energy -64.23 eV per formula unit